Mixtures of solids and their lowest-energy products at 0 K (computed, from a machine-learned potential)

2 SbCl5 + 5 Zn -> 2 Sb + 5 ZnCl2   -1162 ± 30 kJ/mol
CoCl2 + NbCl5: no products of lower energy found
SbI3 + Tc: no products of lower energy found
AuCl3 + TmCl3: no products of lower energy found
AcN + Sr: no products of lower energy found
TmI3 + ZrI4: no products of lower energy found

DyI3 + YI3: no products of lower energy found

5 ReO2 + 4 Nd2O3 = Re + 2 Nd4Re2O11
Formation energies (kcal/mol): ReO2 -106.7; Nd2O3 -431.8; Re 0.0; Nd4Re2O11 -1169.4.
ΔE = 1×(0.0) + 2×(-1169.4) − 5×(-106.7) − 4×(-431.8) ≈ -78 ± 16 kcal/mol

NdCl3 + Hg: no products of lower energy found

MnCl2 + FeCl2: no products of lower energy found

12 AsF5 + 15 Pu = 7 As + 5 AsF3 + 15 PuF3
Formation energies (kcal/mol): AsF5 -304.93; Pu 0.00; As 0.00; AsF3 -207.69; PuF3 -379.20.
ΔE = 7×(0.00) + 5×(-207.69) + 15×(-379.20) − 12×(-304.93) − 15×(0.00) ≈ -3067 ± 18 kcal/mol

BiI3 + PtI4: no products of lower energy found

Np2O5 + 3 CoO = Co3O4 + 2 NpO2
Formation energies (kcal/mol): Np2O5 -519.9; CoO -55.6; Co3O4 -221.6; NpO2 -254.4.
ΔE = 1×(-221.6) + 2×(-254.4) − 1×(-519.9) − 3×(-55.6) ≈ -44 ± 5 kcal/mol

2 Tl2O + Th = 4 Tl + ThO2
Formation energies (kcal/mol): Tl2O -39; Th 0; Tl 0; ThO2 -295.
ΔE = 4×(0) + 1×(-295) − 2×(-39) − 1×(0) = -217 ± 3 kcal/mol

Sm2O3 + Cd: no products of lower energy found

PrF3 + FeF2: no products of lower energy found